# Solid-state reactions, energies at 0 K (calculated)

4 GaI3 + 3 ZrTe2 → 2 Ga2Te3 + 3 ZrI4   -99 ± 70 kJ/mol
2 Sc2Se3 + 3 ZrCl4 → 4 ScCl3 + 3 ZrSe2   -259 ± 70 kJ/mol
4 AgI + ZrO2 → 2 Ag2O + ZrI4   781 ± 18 kJ/mol
Ag2Te + ZnBr2 → 2 AgBr + ZnTe   48 ± 17 kJ/mol

* * *

CaSe + SrCl2 = CaCl2 + SrSe   0.25 ± 0.15 eV
3 AgCl + GaI3 = 3 AgI + GaCl3   -1.05 ± 0.07 eV
3 K2S + 2 NdBr3 = 6 KBr + Nd2S3   -7.44 ± 0.4 eV
2 MgBr2 + HfSe2 = 2 MgSe + HfBr4   1.79 ± 0.3 eV
Mg3N2 + 2 LaF3 = 3 MgF2 + 2 LaN   -0.41 ± 0.4 eV
3 NaF + GaI3 = 3 NaI + GaF3   -0.53 ± 0.07 eV
2 K3N + Lu2Se3 = 3 K2Se + 2 LuN   -12.80 ± 0.4 eV
3 ZnSe + Gd2Te3 = 3 ZnTe + Gd2Se3   -0.73 ± 0.3 eV

* * *

Cs2O + MgI2 → 2 CsI + MgO   -593 ± 10 kJ/mol
3 CaI2 + Y2O3 → 3 CaO + 2 YI3   367 ± 20 kJ/mol
SrTe + CdCl2 → SrCl2 + CdTe   -156 ± 14 kJ/mol
BaS + ZnI2 → BaI2 + ZnS   -122 ± 11 kJ/mol

* * *

2 K3N + 3 ZnTe → 3 K2Te + Zn3N2   -1073 ± 50 kJ/mol
2 Ga2S3 + 3 ZrSe2 → 2 Ga2Se3 + 3 ZrS2   -72 ± 60 kJ/mol
BeI2 + SrBr2 → BeBr2 + SrI2   -2 ± 4 kJ/mol
3 BeS + Gd2O3 → 3 BeO + Gd2S3   -375 ± 20 kJ/mol
3 CdF2 + 2 YI3 → 3 CdI2 + 2 YF3   -706 ± 12 kJ/mol
2 RbBr + CaI2 → 2 RbI + CaBr2   -24 ± 5 kJ/mol
3 Li2S + 2 GaF3 → 6 LiF + Ga2S3   -526 ± 40 kJ/mol
2 ScN + La2Se3 → Sc2Se3 + 2 LaN   441 ± 30 kJ/mol